Mixtures of solids and their lowest-energy products at 0 K (calculated, machine-learned potential)

3 PuTe2 + 4 Sc ⟶ 3 PuTe + Sc2Te + 2 ScTe   -120 ± 11 kcal/mol
NiO + Ir: no products of lower energy found
3 Na2S + 3 B2S3 ⟶ Na3B5S9 + Na3BS3   -57 ± 13 kcal/mol
8 NiS + 4 Ce ⟶ 5 Ni + 2 Ce2S3 + Ni3S2   -446 ± 16 kcal/mol
PbCl2 + 2 Na ⟶ Pb + 2 NaCl   -112 ± 2 kcal/mol
La2Te3 + CdTe: no products of lower energy found
CeN + AlN: no products of lower energy found
UCl6 + 2 Nd ⟶ U + 2 NdCl3   -235 ± 4 kcal/mol

* * *

NiCl2 + EuCl2: no products of lower energy found
WS2 + Cu: no products of lower energy found
3 ThSe2 + 4 Ce = Th + 4 CeSe + 2 ThSe   -587 ± 50 kJ/mol
3 HfCl4 + 4 Tb = 3 Hf + 4 TbCl3   -1041 ± 40 kJ/mol
GeO2 + PbO2: no products of lower energy found
CaSe + Pm: no products of lower energy found
Na2Se + NiSe: no products of lower energy found
Li2S + EuS: no products of lower energy found
Lu2Se3 + Hf: no products of lower energy found
PtS + Rh2S3: no products of lower energy found

* * *

AcBr3 + Pa: no products of lower energy found
9 CoCl2 + 10 In -> 9 Co + 2 In5Cl9   -405 ± 70 kJ/mol
Yb2O3 + Fe2O3: no products of lower energy found

* * *

NiF2 + Xe: no products of lower energy found

UCl6 + 3 Sr → U + 3 SrCl2
Formation energies (kcal/mol): UCl6 -261; Sr 0; U 0; SrCl2 -200.
ΔE = 1×(0) + 3×(-200) − 1×(-261) − 3×(0) = -339 ± 5 kcal/mol

IrF3 + Cr → Ir + CrF3
Formation energies (kcal/mol): IrF3 -130; Cr 0; Ir 0; CrF3 -274.
ΔE = 1×(0) + 1×(-274) − 1×(-130) − 1×(0) = -144 ± 2 kcal/mol

RbBr + CsBr: no products of lower energy found